Crystal structures (calculated, from a machine-learned potential, ±0.05 eV/atom)

Mg14ZrZn
Space group Amm2 (No. 38), 32 atoms in the conventional cell
Cell: a = 10.088 Å, b = 6.246 Å, c = 11.108 Å
Mg ×2 at 0.0000 0.5000 0.6677; neighbours 12 Mg at 3.12–3.20 Å
Mg ×2 at 0.0000 0.0000 0.6668; neighbours 12 Mg at 3.11–3.20 Å
Mg ×4 at 0.5000 0.7438 0.4243; neighbours 8 Mg at 3.04–3.20 Å, 1 Zn at 3.04 Å, 2 Zr at 3.17–3.21 Å
Mg ×4 at 0.0000 0.7533 0.4171; neighbours 12 Mg at 3.08–3.25 Å
Mg ×8 at 0.2557 0.7524 0.5837; neighbours 10 Mg at 3.04–3.26 Å, 1 Zn at 3.05 Å, 1 Zr at 3.08 Å
Mg ×4 at 0.2648 0.0000 0.3256; neighbours 1 Zn at 3.00 Å, 11 Mg at 3.07–3.26 Å
Mg ×4 at 0.2496 0.5000 0.3305; neighbours 1 Zr at 3.06 Å, 11 Mg at 3.11–3.22 Å
Zr ×2 at 0.5000 0.0000 0.6745; neighbours 10 Mg at 3.06–3.21 Å, 2 Zn at 3.13 Å
Zn ×2 at 0.5000 0.5000 0.6610; neighbours 8 Mg at 3.00–3.05 Å, 2 Zr at 3.13 Å
Volume 349.9 Å³ per formula unit, formation energy 0.013 eV/atom

La4SbTe7
Space group P-4m2 (No. 115), 12 atoms in the conventional cell
Cell: a = 4.469 Å, c = 18.515 Å
La ×2 at 0.5000 0.0000 0.1377; neighbours 7 Te at 3.28–3.39 Å, 2 Sb at 3.39 Å, 4 La at 4.47 Å
La ×2 at 0.5000 0.0000 0.6361; neighbours 9 Te at 3.28–3.37 Å, 4 La at 4.47 Å
Sb ×1 at 0.5000 0.5000 0.0000; neighbours 4 Te at 3.16 Å, 4 La at 3.39 Å
Te ×2 at 0.5000 0.0000 0.3173; neighbours 5 La at 3.28–3.32 Å
Te ×2 at 0.5000 0.0000 0.8141; neighbours 5 La at 3.28 Å
Te ×1 at 0.5000 0.5000 0.5000; neighbours 4 Te at 3.16 Å, 4 La at 3.37 Å
Te ×1 at 0.0000 0.0000 0.5000; neighbours 4 Te at 3.16 Å, 4 La at 3.37 Å
Te ×1 at 0.0000 0.0000 0.0000; neighbours 4 Sb at 3.16 Å, 4 La at 3.39 Å
Volume 369.8 Å³ per formula unit, formation energy −1.571 eV/atom

Ca3Cr2N6
Space group P-1 (No. 2), 11 atoms in the conventional cell
Cell: a = 5.828 Å, b = 5.850 Å, c = 5.879 Å, α = 77.38 °, β = 66.04 °, γ = 62.21 °
Ca ×2 at 0.4639 0.7718 0.7358; neighbours 5 N at 2.43–2.50 Å
Ca ×1 at 0.0000 0.5000 0.0000; neighbours 6 N at 2.39–2.53 Å
Cr ×2 at 0.7880 0.1516 0.6654; neighbours 4 N at 1.66–1.82 Å, 1 Cr at 2.56 Å
N ×2 at 0.0461 0.8193 0.6700; neighbours 2 Cr at 1.82 Å, 2 Ca at 2.41–2.50 Å
N ×2 at 0.5371 0.8085 0.2815; neighbours 1 Cr at 1.70 Å, 3 Ca at 2.43–2.53 Å
N ×2 at 0.2127 0.6569 0.1628; neighbours 1 Cr at 1.66 Å, 3 Ca at 2.39–2.47 Å
Volume 162.0 Å³ per formula unit, formation energy −0.661 eV/atom

BaCaCeZrO6
Space group P222 (No. 16), 40 atoms in the conventional cell
Cell: a = 8.378 Å, b = 8.394 Å, c = 8.428 Å
Ba ×1 at 0.5000 0.5000 0.0000; neighbours 12 O at 2.83–3.16 Å
Ba ×1 at 0.0000 0.0000 0.5000; neighbours 12 O at 2.83–3.05 Å
Ba ×1 at 0.0000 0.5000 0.0000; neighbours 12 O at 2.64–3.29 Å
Ba ×1 at 0.5000 0.5000 0.5000; neighbours 12 O at 2.66–3.57 Å
Ca ×1 at 0.0000 0.5000 0.5000; neighbours 8 O at 2.36–3.15 Å
Ca ×1 at 0.5000 0.0000 0.5000; neighbours 8 O at 2.39–3.02 Å
Ca ×1 at 0.0000 0.0000 0.0000; neighbours 8 O at 2.41–2.81 Å
Ca ×1 at 0.5000 0.0000 0.0000; neighbours 4 O at 2.38 Å
Ce ×4 at 0.7517 0.7557 0.2505; neighbours 6 O at 2.19–2.25 Å
Zr ×4 at 0.2481 0.2433 0.7500; neighbours 6 O at 2.07–2.12 Å
O ×4 at 0.2901 0.4911 0.7371; neighbours 1 Zr at 2.11 Å, 1 Ce at 2.25 Å, 3 Ba at 2.66–3.29 Å, 1 Ca at 3.15 Å
O ×4 at 0.4919 0.1981 0.7987; neighbours 1 Zr at 2.12 Å, 1 Ce at 2.25 Å, 2 Ca at 2.38–3.02 Å, 2 Ba at 3.05–3.57 Å
O ×4 at 0.2070 0.2636 0.9935; neighbours 1 Zr at 2.09 Å, 1 Ce at 2.20 Å, 2 Ba at 2.64–3.16 Å, 1 Ca at 2.81 Å
O ×4 at 0.1846 0.0064 0.7805; neighbours 1 Zr at 2.07 Å, 1 Ce at 2.19 Å, 1 Ca at 2.41 Å, 1 Ba at 2.83 Å
O ×4 at 0.0085 0.2963 0.6920; neighbours 1 Zr at 2.11 Å, 1 Ce at 2.25 Å, 1 Ca at 2.36 Å, 2 Ba at 2.97–3.11 Å
O ×4 at 0.3014 0.2037 0.5088; neighbours 1 Zr at 2.11 Å, 1 Ce at 2.25 Å, 1 Ca at 2.39 Å, 2 Ba at 2.99–3.05 Å
Volume 148.2 Å³ per formula unit, formation energy −3.541 eV/atom

Na8Zn3Si3GeS3O24
Space group P1 (No. 1), 126 atoms in the conventional cell
Cell: a = 8.926 Å, b = 8.942 Å, c = 21.435 Å, α = 89.35 °, β = 86.99 °, γ = 60.14 °
Na: neighbours 5 to 9 O at 2.20–3.04 Å
Zn: neighbours 4 to 6 O at 1.83–2.33 Å
Si: neighbours 4 O at 1.59–1.72 Å
Ge: neighbours 5 O at 1.75–1.99 Å
S: neighbours 4 O at 1.44–1.54 Å
O: neighbours 0 to 1 S at 1.44–1.54 Å, 0 to 2 Zn at 1.83–2.33 Å, 0 to 4 Na at 2.20–3.04 Å, 0 to 1 Si at 1.59–1.72 Å, 0 to 1 Ge at 1.75–1.99 Å
Volume 493.8 Å³ per formula unit, formation energy −2.179 eV/atom

KClO4
Space group F-43m (No. 216), 24 atoms in the conventional cell
Cell: a = 7.373 Å
K ×4 at 0.2500 0.2500 0.7500; neighbours 12 O at 3.09 Å, 6 Cl at 3.69 Å
Cl ×4 at 0.2500 0.7500 0.7500; neighbours 4 O at 1.44 Å, 6 K at 3.69 Å
O ×16 at 0.6371 0.3629 0.6371; neighbours 1 Cl at 1.44 Å, 3 K at 3.09 Å
Volume 100.2 Å³ per formula unit, formation energy −0.714 eV/atom


Crystal structures (±0.7 kcal/mol per atom)

Na2ZnZr3Si2S4O24
Space group P1 (No. 1), 108 atoms in the conventional cell
Cell: a = 8.796 Å, b = 8.803 Å, c = 22.781 Å, α = 90.16 °, β = 90.09 °, γ = 119.86 °
Na: neighbours 4 to 6 O at 2.20–2.91 Å
Zr: neighbours 6 O at 1.87–2.30 Å
Zn: neighbours 5 to 6 O at 1.89–2.31 Å
Si: neighbours 4 O at 1.58–1.67 Å
S: neighbours 4 O at 1.43–1.51 Å
O: neighbours 0 to 1 S at 1.43–1.51 Å, 0 to 1 Zr at 1.87–2.30 Å, 0 to 1 Si at 1.58–1.67 Å, 0 to 1 Na at 2.20–2.91 Å, 0 to 1 Zn at 1.89–2.31 Å
Volume 509.9 Å³ per formula unit, formation energy -2039 kcal/mol

Na2Zn2Zr6Si3S9O48
Space group P1 (No. 1), 210 atoms in the conventional cell
Cell: a = 8.806 Å, b = 15.311 Å, c = 22.501 Å, α = 89.52 °, β = 89.85 °, γ = 89.96 °
Na: neighbours 6 O at 2.26–2.91 Å
Zr: neighbours 6 O at 1.87–2.24 Å
Zn: neighbours 5 to 6 O at 1.86–2.26 Å
Si: neighbours 4 O at 1.56–1.67 Å
S: neighbours 4 O at 1.43–1.51 Å
O: neighbours 0 to 1 Si at 1.56–1.67 Å, 0 to 1 Zn at 1.86–2.26 Å, 0 to 1 Na at 2.26–2.91 Å, 0 to 1 Zr at 1.87–2.24 Å, 0 to 1 S at 1.43–1.51 Å
Volume 1011.3 Å³ per formula unit, formation energy -3835 kcal/mol

Na6Zn2Zr2Si3S3O24
Space group P1 (No. 1), 120 atoms in the conventional cell
Cell: a = 8.989 Å, b = 9.009 Å, c = 21.873 Å, α = 89.44 °, β = 89.82 °, γ = 60.50 °
Na: neighbours 5 to 9 O at 2.24–3.04 Å
Zr: neighbours 6 O at 1.93–2.44 Å
Zn: neighbours 4 to 5 O at 1.86–2.29 Å
Si: neighbours 4 O at 1.58–1.70 Å
S: neighbours 4 O at 1.43–1.52 Å
O: neighbours 0 to 1 Si at 1.58–1.70 Å, 0 to 1 Zn at 1.86–2.29 Å, 0 to 3 Na at 2.24–3.04 Å, 0 to 1 S at 1.43–1.52 Å, 0 to 1 Zr at 1.93–2.44 Å
Volume 513.9 Å³ per formula unit, formation energy -2242 kcal/mol

Na10Zn4Zr4Si5S7O48
Space group P1 (No. 1), 234 atoms in the conventional cell
Cell: a = 8.976 Å, b = 15.361 Å, c = 22.060 Å, α = 88.15 °, β = 89.99 °, γ = 89.98 °
Na: neighbours 4 to 9 O at 2.22–3.04 Å
Zr: neighbours 6 O at 1.90–2.31 Å
Zn: neighbours 4 to 5 O at 1.90–2.33 Å
Si: neighbours 4 O at 1.58–1.69 Å
S: neighbours 4 O at 1.43–1.52 Å
O: neighbours 0 to 1 Si at 1.58–1.69 Å, 0 to 1 Zn at 1.90–2.33 Å, 0 to 3 Na at 2.22–3.04 Å, 0 to 1 S at 1.43–1.52 Å, 0 to 1 Zr at 1.90–2.31 Å
Volume 1013.3 Å³ per formula unit, formation energy -4269 kcal/mol